Crystal structure (computed, ±5 kJ/mol per atom)

### EuTl2
Space group P6_3/mmc (No. 194), 6 atoms in the conventional cell
Cell: a = 4.999 Å, c = 7.944 Å
Eu ×2 at 0.0000 0.0000 0.2500; neighbours 12 Tl at 3.31–3.72 Å, 2 Eu at 3.97 Å
Tl ×4 at 0.3333 0.6667 0.4537; neighbours 4 Tl at 2.98–3.24 Å, 6 Eu at 3.31–3.72 Å
Volume 86.0 Å³ per formula unit, formation energy -149 kJ/mol
Same arrangement of atoms: YbIn2, CaGa2, SrTl2, MgGa2